Crystal structure (computed, ±0.7 kcal/mol per atom)

### CN2O2
Space group P2_12_12_1 (No. 19), 40 atoms in the conventional cell
Cell: a = 6.870 Å, b = 7.222 Å, c = 10.456 Å
C ×4; neighbours 1 C at 1.32 Å, 2 N at 1.45 Å
C ×4; neighbours 1 C at 1.32 Å, 2 N at 1.38 Å
N ×4; neighbours 2 O at 1.22 Å, 1 C at 1.45 Å
N ×4; neighbours 2 O at 1.22 Å, 1 C at 1.45 Å
N ×4; neighbours 1 N at 1.27 Å, 1 C at 1.38 Å
N ×4; neighbours 1 N at 1.27 Å, 1 C at 1.38 Å
O ×4; neighbours 1 N at 1.22 Å
O ×4; neighbours 1 N at 1.22 Å
O ×4; neighbours 1 N at 1.22 Å
O ×4; neighbours 1 N at 1.22 Å
Volume 64.9 Å³ per formula unit, formation energy 50 kcal/mol